Polymorphs of NaH3Se2O6 (computed, machine-learned potential, ±7 meV/atom)

A) Pc, 140.6 Å³ per formula unit, energy above the lowest 20 meV/atom; a = 4.509 Å, b = 6.046 Å, c = 11.172 Å, β = 112.6 °
   Na: 6 O at 2.31–2.52 Å
   H: 1 O at 0.99–1.03 Å
   Se: 3 O at 1.63–1.81 Å
   O: 1 Se at 1.63–1.81 Å, 1 Na at 2.31–2.52 Å, 0 to 1 H at 0.99–1.03 Å

B) Pc, 140.7 Å³ per formula unit, energy above the lowest 0 meV/atom; a = 5.745 Å, b = 4.746 Å, c = 11.720 Å, β = 118.3 °
   Na: 6 O at 2.33–2.48 Å
   H: 1 O at 1.00–1.02 Å
   Se: 3 O at 1.64–1.78 Å
   O: 1 Se at 1.64–1.78 Å, 1 Na at 2.33–2.48 Å, 0 to 1 H at 1.00–1.02 Å

* * *

Polymorphs of MgH12SeO9 (±15 kJ/mol)

1) R3, 202.7 Å³ per formula unit, relative energy 0.0 kJ/mol
   Mg: 6 O at 2.05–2.10 Å
   H: 1 O at 0.97–0.99 Å
   Se: 3 O at 1.69 Å
   O: 0 to 1 Se at 1.69 Å, 0 to 2 H at 0.97–0.99 Å, 0 to 1 Mg at 2.05–2.10 Å
2) P1, 225.2 Å³ per formula unit, relative energy 609.5 kJ/mol
   Mg: 4 O at 1.94–1.98 Å
   H: 0 to 1 O at 0.96–0.99 Å, 0 to 1 H at 0.74 Å
   Se: 3 O at 1.62–1.80 Å
   O: 0 to 2 H at 0.96–0.99 Å, 0 to 2 Mg at 1.94–1.98 Å, 0 to 1 O at 1.47 Å, 0 to 1 Se at 1.62–1.80 Å

* * *

Polymorphs of NaH8NSeO6 (±11 kJ/mol)

1) P2_1, 196.4 Å³ per formula unit, energy above the lowest 683.1 kJ/mol; a = 5.417 Å, b = 10.505 Å, c = 13.835 Å, β = 93.8 °
   Na: 1 N at 2.29–2.34 Å, 3 to 4 O at 2.34–2.76 Å
   H: 0 to 1 O at 0.96–0.99 Å
   Se: 1 N at 1.61 Å, 2 O at 1.93–2.04 Å
   N: 1 Se at 1.61 Å, 1 Na at 2.29–2.34 Å
   O: 0 to 2 H at 0.96–0.99 Å, 0 to 1 Se at 1.93–2.04 Å, 0 to 1 O at 1.20 Å, 0 to 2 Na at 2.34–2.76 Å
2) P2_12_12_1, 169.6 Å³ per formula unit, energy above the lowest 0.0 kJ/mol; a = 6.141 Å, b = 8.414 Å, c = 13.131 Å
   Na: 6 O at 2.32–2.43 Å
   H: 0 to 1 O at 0.97 Å, 0 to 1 N at 1.03 Å
   Se: 4 O at 1.63 Å
   N: 4 H at 1.03 Å
   O: 0 to 1 Se at 1.63 Å, 0 to 2 Na at 2.32–2.43 Å, 0 to 2 H at 0.97 Å